Crystal structures (computed, from a machine-learned potential, ±0.03 eV/atom)

Mg4Cu11O15
Space group Pm (No. 6), 60 atoms in the conventional cell
Cell: a = 9.312 Å, b = 3.971 Å, c = 15.880 Å, β = 91.25 °
Mg ×1 at 0.4991 0.0000 0.2728
Mg ×1 at 0.5072 0.0000 0.4721
Mg ×1 at 0.5063 0.0000 0.6726
Mg ×1 at 0.4936 0.0000 0.8731
Mg ×1 at 0.4915 0.0000 0.0733
Mg ×1 at 0.9925 0.5000 0.1279
Mg ×1 at 0.0004 0.5000 0.3268
Mg ×1 at 0.0091 0.5000 0.5262
Cu ×1 at 0.8255 0.0000 0.0400
Cu ×1 at 0.8327 0.0000 0.2367
Cu ×1 at 0.1547 0.0000 0.0333
Cu ×1 at 0.8411 0.0000 0.4350
Cu ×1 at 0.1602 0.0000 0.2345
Cu ×1 at 0.8461 0.0000 0.6357
Cu ×1 at 0.1678 0.0000 0.4345
Cu ×1 at 0.8342 0.0000 0.8404
Cu ×1 at 0.1747 0.0000 0.6329
Cu ×1 at 0.1636 0.0000 0.8316
Cu ×1 at 0.3321 0.5000 0.1654
Cu ×1 at 0.6602 0.5000 0.1637
Cu ×1 at 0.9942 0.5000 0.9285
Cu ×1 at 0.0053 0.5000 0.7257
Cu ×1 at 0.3379 0.5000 0.3638
Cu ×1 at 0.3470 0.5000 0.5602
Cu ×1 at 0.6717 0.5000 0.5669
Cu ×1 at 0.6655 0.5000 0.3648
Cu ×1 at 0.3370 0.5000 0.7580
Cu ×1 at 0.3270 0.5000 0.9624
Cu ×1 at 0.6622 0.5000 0.7702
Cu ×1 at 0.6538 0.5000 0.9672
O ×1 at 0.9968 0.0000 0.1096
O ×1 at 0.0004 0.0000 0.3095
O ×1 at 0.0067 0.0000 0.5090
O ×1 at 0.0121 0.0000 0.7085
O ×1 at 0.3399 0.0000 0.1746
O ×1 at 0.3475 0.0000 0.3744
O ×1 at 0.0047 0.0000 0.9094
O ×1 at 0.3544 0.0000 0.5717
O ×1 at 0.3444 0.0000 0.7707
O ×1 at 0.3350 0.0000 0.9731
O ×1 at 0.6581 0.0000 0.3747
O ×1 at 0.6633 0.0000 0.5769
O ×1 at 0.6502 0.0000 0.1757
O ×1 at 0.6543 0.0000 0.7787
O ×1 at 0.6453 0.0000 0.9770
O ×1 at 0.8251 0.5000 0.0374
O ×1 at 0.8418 0.5000 0.2272
O ×1 at 0.8488 0.5000 0.4258
O ×1 at 0.8580 0.5000 0.6276
O ×1 at 0.1441 0.5000 0.0210
O ×1 at 0.1522 0.5000 0.2245
O ×1 at 0.4911 0.5000 0.0908
O ×1 at 0.8378 0.5000 0.8387
O ×1 at 0.1588 0.5000 0.4236
O ×1 at 0.1706 0.5000 0.6185
O ×1 at 0.4991 0.5000 0.2905
O ×1 at 0.5110 0.5000 0.4893
O ×1 at 0.1569 0.5000 0.8155
O ×1 at 0.5063 0.5000 0.6897
O ×1 at 0.4910 0.5000 0.8904
Volume 293.5 Å³ per formula unit, formation energy -1.396 eV/atom

Mg4Cu11O15
Space group Pm (No. 6), 60 atoms in the conventional cell
Cell: a = 9.315 Å, b = 3.971 Å, c = 15.859 Å, β = 91.18 °
Mg ×1 at 0.0051 0.0000 0.9271
Mg ×1 at 0.9964 0.0000 0.7277
Mg ×1 at 0.9982 0.0000 0.5273
Mg ×1 at 0.0009 0.0000 0.3276
Mg ×1 at 0.0014 0.0000 0.1273
Mg ×1 at 0.5042 0.5000 0.8727
Mg ×1 at 0.4943 0.5000 0.6731
Mg ×1 at 0.4989 0.5000 0.2726
Cu ×1 at 0.3420 0.0000 0.9666
Cu ×1 at 0.3359 0.0000 0.7657
Cu ×1 at 0.3297 0.0000 0.5666
Cu ×1 at 0.3384 0.0000 0.3669
Cu ×1 at 0.3332 0.0000 0.1670
Cu ×1 at 0.6705 0.0000 0.9611
Cu ×1 at 0.6629 0.0000 0.7635
Cu ×1 at 0.6585 0.0000 0.5635
Cu ×1 at 0.6666 0.0000 0.3609
Cu ×1 at 0.6623 0.0000 0.1622
Cu ×1 at 0.8362 0.5000 0.8359
Cu ×1 at 0.8317 0.5000 0.6336
Cu ×1 at 0.8406 0.5000 0.4319
Cu ×1 at 0.1646 0.5000 0.8357
Cu ×1 at 0.8327 0.5000 0.2348
Cu ×1 at 0.8441 0.5000 0.0324
Cu ×1 at 0.1569 0.5000 0.6387
Cu ×1 at 0.1680 0.5000 0.4396
Cu ×1 at 0.4998 0.5000 0.4733
Cu ×1 at 0.1709 0.5000 0.0386
Cu ×1 at 0.1593 0.5000 0.2383
Cu ×1 at 0.5024 0.5000 0.0726
O ×1 at 0.8407 0.0000 0.6231
O ×1 at 0.8465 0.0000 0.4239
O ×1 at 0.8453 0.0000 0.8246
O ×1 at 0.1502 0.0000 0.6279
O ×1 at 0.1560 0.0000 0.8259
O ×1 at 0.1579 0.0000 0.4272
O ×1 at 0.5005 0.0000 0.8906
O ×1 at 0.8440 0.0000 0.2224
O ×1 at 0.4961 0.0000 0.6904
O ×1 at 0.4920 0.0000 0.4908
O ×1 at 0.8507 0.0000 0.0239
O ×1 at 0.1535 0.0000 0.2282
O ×1 at 0.4970 0.0000 0.2906
O ×1 at 0.1616 0.0000 0.0267
O ×1 at 0.4943 0.0000 0.0905
O ×1 at 0.0042 0.5000 0.9095
O ×1 at 0.9937 0.5000 0.7104
O ×1 at 0.0008 0.5000 0.5099
O ×1 at 0.3532 0.5000 0.9789
O ×1 at 0.3444 0.5000 0.7767
O ×1 at 0.6708 0.5000 0.9644
O ×1 at 0.6546 0.5000 0.7723
O ×1 at 0.9972 0.5000 0.3104
O ×1 at 0.0051 0.5000 0.1096
O ×1 at 0.3333 0.5000 0.5799
O ×1 at 0.3504 0.5000 0.3801
O ×1 at 0.6459 0.5000 0.5723
O ×1 at 0.6680 0.5000 0.3630
O ×1 at 0.3365 0.5000 0.1806
O ×1 at 0.6488 0.5000 0.1707
Volume 293.3 Å³ per formula unit, formation energy -1.395 eV/atom

Mg7Cu2O9
Space group P-1 (No. 2), 18 atoms in the conventional cell
Cell: a = 2.996 Å, b = 7.272 Å, c = 7.742 Å, α = 90.70 °, β = 99.07 °, γ = 92.96 °
Mg ×2 at 0.2666 0.6665 0.5531
Mg ×2 at 0.9331 0.6674 0.8876
Mg ×2 at 0.1634 0.9984 0.3304
Mg ×1 at 0.5000 0.0000 0.0000
Cu ×2 at 0.6089 0.6663 0.2222
O ×2 at 0.7171 0.8334 0.4419
O ×2 at 0.2128 0.4932 0.3363
O ×2 at 0.0041 0.8374 0.1060
O ×2 at 0.3793 0.8343 0.7758
O ×1 at 0.5000 0.5000 0.0000
Volume 166.3 Å³ per formula unit, formation energy -2.580 eV/atom


Crystal structure (±3 kJ/mol per atom)

### MgCu10P6O26
Space group P-1 (No. 2), 43 atoms in the conventional cell
Cell: a = 6.166 Å, b = 8.109 Å, c = 9.710 Å, α = 91.77 °, β = 90.34 °, γ = 91.24 °
Mg ×1 at 0.0000 0.5000 0.0000; neighbours 4 O at 2.00 Å
Cu ×2 at 0.4993 0.8629 0.7159; neighbours 5 O at 1.88–2.34 Å
Cu ×2 at 0.7452 0.7883 0.0459; neighbours 4 O at 1.87–1.97 Å
Cu ×2 at 0.9983 0.1354 0.2841; neighbours 5 O at 1.88–2.30 Å
Cu ×2 at 0.2501 0.1462 0.5817; neighbours 5 O at 1.93–2.11 Å
Cu ×2 at 0.7448 0.5732 0.6103; neighbours 5 O at 1.84–2.16 Å
P ×2 at 0.2500 0.8603 0.9916; neighbours 4 O at 1.50–1.58 Å
P ×2 at 0.7532 0.4887 0.2725; neighbours 4 O at 1.53–1.55 Å
P ×2 at 0.2477 0.8373 0.3921; neighbours 4 O at 1.49–1.56 Å
O ×2 at 0.2313 0.0248 0.0714; neighbours 1 P at 1.53 Å, 1 Cu at 1.93 Å
O ×2 at 0.7471 0.0912 0.1644; neighbours 1 P at 1.58 Å, 2 Cu at 1.95 Å
O ×2 at 0.9580 0.3820 0.2796; neighbours 1 P at 1.55 Å, 2 Cu at 2.02–2.13 Å
O ×2 at 0.5465 0.1002 0.6807; neighbours 1 P at 1.54 Å, 2 Cu at 1.98–2.11 Å
O ×2 at 0.7511 0.6163 0.3917; neighbours 1 P at 1.53 Å, 2 Cu at 1.94–2.16 Å
O ×2 at 0.0425 0.8955 0.3158; neighbours 1 P at 1.55 Å, 2 Cu at 2.00–2.09 Å
O ×2 at 0.9490 0.2556 0.9876; neighbours 1 P at 1.55 Å, 1 Cu at 1.95 Å, 1 Mg at 2.00 Å
O ×2 at 0.2453 0.9109 0.5422; neighbours 1 P at 1.56 Å, 3 Cu at 1.93–2.34 Å
O ×2 at 0.7546 0.3464 0.6001; neighbours 1 P at 1.49 Å, 1 Cu at 1.84 Å
O ×2 at 0.4557 0.6189 0.7213; neighbours 1 P at 1.54 Å, 2 Cu at 1.99–2.12 Å
O ×2 at 0.2319 0.4278 0.8685; neighbours 1 P at 1.55 Å, 1 Cu at 1.97 Å, 1 Mg at 2.01 Å
O ×2 at 0.2517 0.1961 0.3833; neighbours 4 Cu at 1.87–1.98 Å
O ×2 at 0.4438 0.7615 0.0286; neighbours 1 P at 1.50 Å, 1 Cu at 1.87 Å
Volume 485.1 Å³ per formula unit, formation energy −7478 kJ/mol